Crystal structures (computed, ±1.2 kcal/mol per atom)

### LuN
Space group Fm-3m (No. 225), 8 atoms in the conventional cell
Cell: a = 4.746 Å
Lu ×4; neighbours 6 N at 2.37 Å
N ×4; neighbours 6 Lu at 2.37 Å
Volume 26.7 Å³ per formula unit, formation energy -92 kcal/mol
Same arrangement of atoms: TlBr, ZnO, CeO, LiF

### Li2CuF5
Space group P2_1 (No. 4), 32 atoms in the conventional cell
Cell: a = 5.136 Å, b = 9.085 Å, c = 7.706 Å, β = 104.95 °
Li ×2; neighbours 4 F at 1.79–1.90 Å
Li ×2; neighbours 4 F at 1.83–1.90 Å
Li ×2; neighbours 6 F at 1.80–2.30 Å
Li ×2; neighbours 5 F at 1.80–2.12 Å
Cu ×2; neighbours 5 F at 1.73–2.15 Å
Cu ×2; neighbours 5 F at 1.75–2.26 Å
F ×2; neighbours 1 Cu at 1.78 Å, 2 Li at 1.87–2.05 Å
F ×2; neighbours 2 Li at 1.80 Å, 1 Cu at 2.15 Å
F ×2; neighbours 1 Cu at 1.76 Å, 1 Li at 1.90 Å
F ×2; neighbours 1 Cu at 1.76 Å, 2 Li at 1.90–2.12 Å
F ×2; neighbours 3 Li at 1.79–1.97 Å, 1 Cu at 2.26 Å
F ×2; neighbours 1 Cu at 1.78 Å, 2 Li at 1.82–1.89 Å
F ×2; neighbours 1 Cu at 1.73 Å, 1 Li at 1.96 Å
F ×2; neighbours 1 Cu at 1.76 Å, 2 Li at 2.10–2.30 Å
F ×2; neighbours 1 Cu at 1.75 Å, 2 Li at 1.89–2.05 Å
F ×2; neighbours 1 Cu at 1.76 Å, 2 Li at 1.88–2.27 Å
Volume 86.8 Å³ per formula unit, formation energy -419 kcal/mol

### CaCo3P4O14
Space group P2_1/c (No. 14), 44 atoms in the conventional cell
Cell: a = 7.356 Å, b = 7.589 Å, c = 9.399 Å, β = 111.69 °
Ca ×2; neighbours 8 O at 2.43–2.68 Å
Co ×4; neighbours 6 O at 2.07–2.16 Å
Co ×2; neighbours 6 O at 2.05–2.15 Å
P ×4; neighbours 4 O at 1.51–1.59 Å
P ×4; neighbours 4 O at 1.51–1.59 Å
O ×4; neighbours 1 P at 1.51 Å, 1 Co at 2.10 Å, 1 Ca at 2.43 Å
O ×4; neighbours 1 P at 1.54 Å, 2 Co at 2.15 Å, 1 Ca at 2.55 Å
O ×4; neighbours 1 P at 1.51 Å, 1 Co at 2.14 Å, 1 Ca at 2.52 Å
O ×4; neighbours 2 P at 1.59 Å
O ×4; neighbours 1 P at 1.51 Å, 1 Co at 2.08 Å, 1 Ca at 2.68 Å
O ×4; neighbours 1 P at 1.52 Å, 2 Co at 2.05–2.08 Å
O ×4; neighbours 1 P at 1.52 Å, 2 Co at 2.07–2.09 Å
Volume 243.8 Å³ per formula unit, formation energy -1225 kcal/mol